# Crystal structures (computed, from a machine-learned potential, ±0.05 eV/atom)

### Ce3Eu
Space group I4/mmm (No. 139), 8 atoms in the conventional cell
Cell: a = 5.211 Å, c = 10.488 Å
Ce ×4 at 0.0000 0.5000 0.2500
Ce ×2 at 0.5000 0.5000 0.0000
Eu ×2 at 0.5000 0.5000 0.5000
Volume 142.4 Å³ per formula unit, formation energy 0.116 eV/atom
Same arrangement of atoms: CaYb3, PdCd3, NaCa3, Pm3Sm

---

### KCa10V7O28
Space group R3c (No. 161), 276 atoms in the conventional cell
Cell: a = 10.794 Å, c = 37.765 Å
K ×6 at 0.6667 0.3333 0.6299
Ca ×6 at 0.0000 0.0000 0.4801
Ca ×18 at 0.4933 0.9425 0.5800
Ca ×18 at 0.9395 0.4724 0.3835
Ca ×18 at 0.5146 0.0691 0.4888
V ×18 at 0.1989 0.8432 0.5125
V ×18 at 0.7970 0.1451 0.4489
V ×6 at 0.3333 0.6667 0.3788
O ×18 at 0.7715 0.9728 0.5952
O ×18 at 0.3335 0.4539 0.5230
O ×18 at 0.1277 0.3857 0.4699
O ×18 at 0.7630 0.2514 0.3545
O ×18 at 0.4046 0.3779 0.4388
O ×18 at 0.1856 0.5107 0.3923
O ×6 at 0.6667 0.3333 0.5001
O ×18 at 0.2314 0.4951 0.6034
O ×18 at 0.1365 0.2928 0.6597
O ×18 at 0.0145 0.7208 0.3700
Volume 635.1 Å³ per formula unit, formation energy -3.014 eV/atom

---

### FeBi2Se2Cl3O7
Space group P2_1/m (No. 11), 30 atoms in the conventional cell
Cell: a = 8.565 Å, b = 7.109 Å, c = 8.586 Å, β = 107.11 °
Fe ×2 at 0.0000 0.0000 0.0000
Bi ×2 at 0.7040 0.2500 0.7408
Bi ×2 at 0.7730 0.2500 0.2335
Se ×2 at 0.2360 0.2500 0.3232
Se ×2 at 0.1088 0.2500 0.7158
Cl ×2 at 0.5246 0.2500 0.9756
Cl ×4 at 0.6179 0.0155 0.3807
O ×4 at 0.7973 0.9371 0.8135
O ×4 at 0.8695 0.9382 0.1544
O ×2 at 0.8959 0.2500 0.9760
O ×2 at 0.9044 0.2500 0.6255
O ×2 at 0.0641 0.2500 0.3740
Volume 249.9 Å³ per formula unit, formation energy -1.171 eV/atom

---

### CaTiSnNbO6
Space group F-43m (No. 216), 40 atoms in the conventional cell
Cell: a = 7.877 Å
Ca ×4 at 0.2500 0.2500 0.2500
Ti ×4 at 0.0000 0.5000 0.5000
Nb ×4 at 0.5000 0.5000 0.5000
Sn ×4 at 0.7500 0.7500 0.7500
O ×24 at 0.0000 0.2516 0.5000
Volume 122.2 Å³ per formula unit, formation energy -2.703 eV/atom
Same arrangement of atoms: KSrDyWO6, KSrTbSbO6, NaTbEuWO6, SrEuGaNbO6


# Crystal structures (±0.07 eV per atom)

Ac3Eu
Space group P6_3/mmc (No. 194), 8 atoms in the conventional cell
Cell: a = 7.985 Å, c = 6.392 Å
Ac ×6; neighbours 8 Ac at 3.93–4.01 Å, 4 Eu at 3.95–3.99 Å
Eu ×2; neighbours 12 Ac at 3.95–3.99 Å
Volume 176.5 Å³ per formula unit, formation energy 0.15 eV per formula unit
Same arrangement of atoms: YbPm3, TcOs3, Sr3Tb, LiAg3

Na2AgAuBr6
Space group P1 (No. 1), 10 atoms in the conventional cell
Cell: a = 6.913 Å, b = 7.226 Å, c = 7.348 Å, α = 69.14 °, β = 67.32 °, γ = 62.16 °
Na ×1; neighbours 6 Br at 2.82–3.20 Å
Na ×1; neighbours 5 Br at 2.80–3.03 Å
Ag ×1; neighbours 6 Br at 2.52–3.16 Å
Au ×1; neighbours 4 Br at 2.43–2.45 Å
Br ×1; neighbours 1 Ag at 2.52 Å, 2 Na at 2.80–2.99 Å
Br ×1; neighbours 1 Au at 2.43 Å, 2 Na at 3.03 Å, 1 Ag at 3.12 Å
Br ×1; neighbours 1 Ag at 2.54 Å, 2 Na at 2.82–2.85 Å
Br ×1; neighbours 1 Au at 2.45 Å, 2 Na at 2.97–3.20 Å, 1 Ag at 2.99 Å
Br ×1; neighbours 1 Au at 2.43 Å, 1 Na at 2.95 Å, 1 Ag at 3.06 Å
Br ×1; neighbours 1 Au at 2.44 Å, 2 Na at 3.02–3.06 Å, 1 Ag at 3.16 Å
Volume 292.5 Å³ per formula unit, formation energy −8.33 eV per formula unit

Cs6U5As4O28
Space group P-1 (No. 2), 43 atoms in the conventional cell
Cell: a = 7.696 Å, b = 9.290 Å, c = 11.914 Å, α = 75.48 °, β = 73.57 °, γ = 86.33 °
Cs ×2; neighbours 10 O at 2.93–3.94 Å
Cs ×2; neighbours 9 O at 2.97–3.86 Å
Cs ×2; neighbours 10 O at 2.97–3.83 Å
U ×2; neighbours 7 O at 1.81–2.54 Å
U ×2; neighbours 7 O at 1.80–2.48 Å
U ×1; neighbours 6 O at 1.83–2.36 Å
As ×2; neighbours 4 O at 1.64–1.71 Å
As ×2; neighbours 4 O at 1.64–1.72 Å
O ×2; neighbours 1 As at 1.64 Å, 3 Cs at 2.97–3.02 Å
O ×2; neighbours 1 As at 1.67 Å, 1 U at 2.31 Å, 1 Cs at 3.07 Å
O ×2; neighbours 1 As at 1.71 Å, 2 U at 2.32–2.54 Å, 1 Cs at 3.81 Å
O ×2; neighbours 1 As at 1.71 Å, 2 U at 2.36–2.42 Å, 2 Cs at 3.83–3.86 Å
O ×2; neighbours 1 As at 1.64 Å, 3 Cs at 2.93–3.10 Å
O ×2; neighbours 1 As at 1.68 Å, 1 U at 2.29 Å, 1 Cs at 3.05 Å
O ×2; neighbours 1 As at 1.70 Å, 1 U at 2.24 Å, 2 Cs at 3.62–3.69 Å
O ×2; neighbours 1 As at 1.72 Å, 2 U at 2.36–2.48 Å, 1 Cs at 3.35 Å
O ×2; neighbours 1 U at 1.81 Å, 2 Cs at 3.01–3.16 Å
O ×2; neighbours 1 U at 1.81 Å, 2 Cs at 2.99–3.17 Å
O ×2; neighbours 1 U at 1.81 Å, 4 Cs at 3.13–3.94 Å
O ×2; neighbours 1 U at 1.80 Å, 3 Cs at 3.08–3.91 Å
O ×2; neighbours 1 U at 1.83 Å, 3 Cs at 3.02–3.91 Å
O ×2; neighbours 3 U at 2.18–2.36 Å, 1 Cs at 3.31 Å
Volume 790.8 Å³ per formula unit, formation energy −112.45 eV per formula unit